Crystal structures (computed, from a machine-learned potential, ±0.03 eV per atom)

LiCoVO4
Space group Cmcm (No. 63), 28 atoms in the conventional cell
Cell: a = 5.615 Å, b = 8.552 Å, c = 6.200 Å
Li ×4 at 0.0000 0.3369 0.2500; neighbours 4 O at 1.91–2.08 Å
V ×4 at 0.0000 0.6458 0.2500; neighbours 4 O at 1.68–1.75 Å
Co ×4 at 0.5000 0.5000 0.0000; neighbours 6 O at 2.06–2.12 Å
O ×8 at 0.0000 0.2404 0.5286; neighbours 1 V at 1.68 Å, 1 Li at 1.91 Å, 1 Co at 2.06 Å
O ×8 at 0.7549 0.4814 0.7500; neighbours 1 V at 1.75 Å, 1 Li at 2.08 Å, 2 Co at 2.12 Å
Volume 74.4 Å³ per formula unit, formation energy -15.02 eV per formula unit

Li2CoV2O6
Space group P2_1/c (No. 14), 22 atoms in the conventional cell
Cell: a = 4.963 Å, b = 10.103 Å, c = 5.060 Å, β = 118.12 °
Li ×4 at 0.4384 0.7493 0.8076; neighbours 4 O at 1.91–2.09 Å
V ×4 at 0.3282 0.0117 0.6715; neighbours 6 O at 1.77–2.04 Å
Co ×2 at 0.0000 0.5000 0.5000; neighbours 6 O at 2.05–2.21 Å
O ×4 at 0.3829 0.3922 0.8641; neighbours 2 V at 1.95 Å, 2 Li at 2.05–2.09 Å, 1 Co at 2.21 Å
O ×4 at 0.6455 0.1074 0.9948; neighbours 2 Li at 1.91–1.99 Å, 2 V at 1.91–2.03 Å, 1 Co at 2.06 Å
O ×4 at 0.9906 0.9005 0.3488; neighbours 2 V at 1.77–2.04 Å, 1 Co at 2.05 Å
Volume 111.9 Å³ per formula unit, formation energy -24.05 eV per formula unit

LiCoVO4
Space group Imma (No. 74), 28 atoms in the conventional cell
Cell: a = 5.774 Å, b = 5.909 Å, c = 8.169 Å
Li ×4 at 0.2500 0.2500 0.7500; neighbours 6 O at 2.04–2.14 Å
V ×4 at 0.5000 0.7500 0.8768; neighbours 4 O at 1.70–1.76 Å
Co ×4 at 0.0000 0.5000 0.0000; neighbours 6 O at 2.06–2.09 Å
O ×8 at 0.0000 0.9839 0.7440; neighbours 1 V at 1.70 Å, 1 Co at 2.09 Å, 2 Li at 2.14 Å
O ×8 at 0.2498 0.7500 0.0001; neighbours 1 V at 1.76 Å, 1 Li at 2.04 Å, 2 Co at 2.06 Å
Volume 69.7 Å³ per formula unit, formation energy -15.07 eV per formula unit

Li2Co3WO8
Space group Cc (No. 9), 56 atoms in the conventional cell
Cell: a = 5.738 Å, b = 10.120 Å, c = 9.427 Å, β = 91.04 °
Li ×4 at 0.0069 0.3402 0.0943; neighbours 4 O at 1.91–1.98 Å
Li ×4 at 0.9950 0.0070 0.0114; neighbours 4 O at 1.79–1.97 Å
Co ×4 at 0.2415 0.4194 0.7832; neighbours 6 O at 1.83–2.28 Å
Co ×4 at 0.7570 0.4210 0.7820; neighbours 6 O at 1.94–2.21 Å
Co ×4 at 0.9986 0.1747 0.7869; neighbours 6 O at 1.88–2.00 Å
W ×4 at 0.0009 0.3207 0.5095; neighbours 6 O at 1.86–2.02 Å
O ×4 at 0.2521 0.3905 0.4122; neighbours 1 W at 1.86 Å, 1 Li at 1.96 Å, 2 Co at 1.97–2.28 Å
O ×4 at 0.0161 0.4763 0.6428; neighbours 1 Li at 1.91 Å, 2 Co at 1.92–2.08 Å, 1 W at 2.02 Å
O ×4 at 0.0144 0.3362 0.8845; neighbours 3 Co at 1.83–1.95 Å, 1 Li at 1.98 Å
O ×4 at 0.9850 0.0073 0.7002; neighbours 1 Li at 1.79 Å, 3 Co at 1.84–1.94 Å
O ×4 at 0.7482 0.3990 0.4154; neighbours 1 W at 1.86 Å, 1 Li at 1.97 Å, 2 Co at 2.00–2.21 Å
O ×4 at 0.2136 0.2428 0.6556; neighbours 2 Co at 1.89–2.16 Å, 1 Li at 1.98 Å, 1 W at 1.99 Å
O ×4 at 0.7857 0.2510 0.6568; neighbours 2 Co at 1.88–2.09 Å, 1 Li at 1.93 Å, 1 W at 2.00 Å
O ×4 at 0.4851 0.3390 0.9112; neighbours 1 W at 1.86 Å, 1 Li at 1.95 Å, 2 Co at 2.00–2.16 Å
Volume 136.8 Å³ per formula unit, formation energy -24.58 eV per formula unit